# Crystal structures (computed, machine-learned potential, ±3 kJ/mol per atom)

Na2CaZr3Si2S4O24
Space group P1 (No. 1), 108 atoms in the conventional cell
Cell: a = 8.904 Å, b = 8.913 Å, c = 23.065 Å, α = 89.90 °, β = 89.86 °, γ = 60.07 °
Na: neighbours 4 to 6 O at 2.21–2.88 Å
Ca: neighbours 6 O at 2.15–2.43 Å
Zr: neighbours 6 O at 1.87–2.30 Å
Si: neighbours 4 O at 1.57–1.67 Å
S: neighbours 4 O at 1.43–1.51 Å
O: neighbours 0 to 1 S at 1.43–1.51 Å, 0 to 1 Zr at 1.87–2.30 Å, 0 to 1 Si at 1.57–1.67 Å, 0 to 2 Na at 2.21–2.88 Å, 0 to 1 Ca at 2.15–2.43 Å
Volume 528.8 Å³ per formula unit, formation energy −8932 kJ/mol

Na10Ca3Zr5Si6S6O48
Space group P1 (No. 1), 234 atoms in the conventional cell
Cell: a = 9.073 Å, b = 15.543 Å, c = 23.144 Å, α = 89.45 °, β = 89.52 °, γ = 89.59 °
Na: neighbours 4 to 8 O at 2.23–3.04 Å
Ca: neighbours 6 O at 2.13–2.53 Å
Zr: neighbours 6 to 7 O at 1.93–2.60 Å
Si: neighbours 4 O at 1.58–1.69 Å
S: neighbours 4 O at 1.43–1.51 Å
O: neighbours 0 to 1 Si at 1.58–1.69 Å, 0 to 1 Zr at 1.93–2.60 Å, 0 to 3 Na at 2.23–3.04 Å, 0 to 1 S at 1.43–1.51 Å, 0 to 1 Ca at 2.13–2.53 Å
Volume 1087.9 Å³ per formula unit, formation energy −20062 kJ/mol

Na14Ca6Zr2Si5S7O48
Space group P1 (No. 1), 246 atoms in the conventional cell
Cell: a = 9.059 Å, b = 15.877 Å, c = 22.340 Å, α = 89.81 °, β = 89.77 °, γ = 89.79 °
Na: neighbours 5 to 8 O at 2.16–3.05 Å
Ca: neighbours 6 to 9 O at 2.16–3.13 Å
Zr: neighbours 6 O at 1.91–2.31 Å
Si: neighbours 4 O at 1.60–1.73 Å
S: neighbours 4 O at 1.44–1.52 Å
O: neighbours 0 to 1 S at 1.44–1.52 Å, 0 to 2 Ca at 2.16–3.13 Å, 0 to 4 Na at 2.16–3.05 Å, 0 to 1 Si at 1.60–1.73 Å, 0 to 1 Zr at 1.91–2.31 Å
Volume 1071.0 Å³ per formula unit, formation energy −20167 kJ/mol